# Relaxed crystal structures (computed, machine-learned potential, ±1.2 kcal/mol per atom)

Mg5Ge
Space group Cm (No. 8), 12 atoms in the conventional cell
Cell: a = 11.415 Å, b = 3.189 Å, c = 7.303 Å, β = 105.95 °
Mg ×2 at 0.2185 0.5000 0.9448; neighbours 10 Mg at 2.99–3.22 Å, 2 Ge at 3.12 Å
Mg ×2 at 0.3331 0.0000 0.6716; neighbours 11 Mg at 3.05–3.19 Å, 1 Ge at 3.11 Å
Mg ×2 at 0.0473 0.0000 0.5879; neighbours 2 Ge at 2.93 Å, 10 Mg at 3.12–3.33 Å
Mg ×2 at 0.1803 0.5000 0.3331; neighbours 9 Mg at 2.99–3.19 Å, 3 Ge at 3.00–3.22 Å
Mg ×2 at 0.4968 0.5000 0.0161; neighbours 2 Ge at 3.00 Å, 10 Mg at 3.07–3.33 Å
Ge ×2 at 0.3910 0.0000 0.2799; neighbours 10 Mg at 2.93–3.22 Å
Volume 127.8 Å³ per formula unit, formation energy -1 kcal/mol

Mg2Ge
Space group Fd-3m (No. 227), 24 atoms in the conventional cell, origin choice 2
Cell: a = 7.981 Å
Mg ×16 at 0.0000 0.0000 0.5000; neighbours 6 Mg at 2.82 Å
Ge ×8 at 0.8750 0.8750 0.8750
Volume 63.5 Å³ per formula unit, formation energy 16 kcal/mol

MgGe3
Space group P6_3/mmc (No. 194), 8 atoms in the conventional cell
Cell: a = 5.856 Å, c = 5.029 Å
Mg ×2 at 0.3333 0.6667 0.7500; neighbours 12 Ge at 2.93–3.06 Å
Ge ×6 at 0.3245 0.1622 0.7500; neighbours 2 Ge at 2.85 Å, 4 Mg at 2.93–3.06 Å
Volume 74.7 Å³ per formula unit, formation energy 16 kcal/mol

MgGe5
Space group P-62m (No. 189), 6 atoms in the conventional cell
Cell: a = 5.120 Å, c = 4.913 Å
Mg ×1 at 0.0000 0.0000 0.5000; neighbours 12 Ge at 2.96–2.99 Å
Ge ×2 at 0.3333 0.6667 0.5000; neighbours 3 Mg at 2.96 Å
Ge ×3 at 0.0000 0.6678 0.0000; neighbours 2 Mg at 2.99 Å
Volume 111.5 Å³ per formula unit, formation energy 39 kcal/mol

MgGe3
Space group Imm2 (No. 44), 8 atoms in the conventional cell
Cell: a = 3.666 Å, b = 10.341 Å, c = 4.067 Å
Mg ×2 at 0.0000 0.5000 0.7118; neighbours 10 Ge at 2.71–3.14 Å
Ge ×4 at 0.0000 0.2260 0.9597; neighbours 5 Ge at 2.56–2.78 Å, 3 Mg at 3.01–3.14 Å
Ge ×2 at 0.0000 0.0000 0.7020; neighbours 2 Ge at 2.56 Å, 4 Mg at 2.71–2.77 Å
Volume 77.1 Å³ per formula unit, formation energy 11 kcal/mol

Mg19Ge5
Space group P1 (No. 1), 24 atoms in the conventional cell
Cell: a = 7.525 Å, b = 8.132 Å, c = 8.608 Å, α = 86.87 °, β = 83.48 °, γ = 87.61 °
Mg ×1 at 0.5464 0.9718 0.0301; neighbours 2 Ge at 2.68–2.80 Å, 7 Mg at 2.84–3.41 Å
Mg ×1 at 0.9284 0.4853 0.8517; neighbours 3 Ge at 2.73–2.99 Å, 8 Mg at 3.08–3.52 Å
Mg ×1 at 0.8463 0.1028 0.3577; neighbours 2 Ge at 2.77–3.16 Å, 9 Mg at 3.12–3.35 Å
Mg ×1 at 0.5293 0.0942 0.6300; neighbours 1 Ge at 2.81 Å, 9 Mg at 2.97–3.23 Å
Mg ×1 at 0.2935 0.6011 0.6716; neighbours 3 Ge at 2.69–2.84 Å, 7 Mg at 3.04–3.48 Å
Mg ×1 at 0.7398 0.5262 0.1928; neighbours 2 Ge at 2.75–2.77 Å, 6 Mg at 3.03–3.36 Å
Mg ×1 at 0.1226 0.2488 0.0735; neighbours 3 Ge at 2.75–2.80 Å, 7 Mg at 3.08–3.46 Å
Mg ×1 at 0.6267 0.7400 0.7771; neighbours 1 Ge at 2.75 Å, 7 Mg at 2.95–3.24 Å
Mg ×1 at 0.6942 0.4354 0.5517; neighbours 1 Ge at 2.76 Å, 10 Mg at 3.09–3.36 Å
Mg ×1 at 0.4566 0.2177 0.2821; neighbours 3 Ge at 2.66–3.08 Å, 9 Mg at 3.03–3.52 Å
Mg ×1 at 0.9105 0.8438 0.0658; neighbours 3 Ge at 2.86–3.21 Å, 8 Mg at 2.93–3.52 Å
Mg ×1 at 0.1879 0.0045 0.5202; neighbours 3 Ge at 2.76–3.01 Å, 8 Mg at 2.97–3.20 Å
Mg ×1 at 0.9641 0.7254 0.4163; neighbours 2 Ge at 2.82–3.02 Å, 8 Mg at 3.03–3.52 Å
Mg ×1 at 0.2843 0.6193 0.1039; neighbours 2 Ge at 2.72–2.86 Å, 5 Mg at 3.15–3.52 Å
Mg ×1 at 0.8750 0.1263 0.7636; neighbours 3 Ge at 2.78–2.83 Å, 8 Mg at 2.99–3.41 Å
Mg ×1 at 0.5457 0.8283 0.3770; neighbours 2 Ge at 2.70–3.14 Å, 8 Mg at 3.14–3.48 Å
Mg ×1 at 0.0977 0.3699 0.4545; neighbours 2 Ge at 2.75–2.86 Å, 7 Mg at 3.03–3.46 Å
Mg ×1 at 0.5138 0.3688 0.8887; neighbours 2 Ge at 2.74–2.84 Å, 10 Mg at 3.09–3.52 Å
Mg ×1 at 0.2473 0.9364 0.8630; neighbours 3 Ge at 2.69–2.94 Å, 9 Mg at 2.84–3.32 Å
Ge ×1 at 0.7601 0.2193 0.0658; neighbours 9 Mg at 2.68–3.21 Å
Ge ×1 at 0.9861 0.7988 0.7301; neighbours 8 Mg at 2.69–2.92 Å
Ge ×1 at 0.4161 0.5241 0.3772; neighbours 7 Mg at 2.66–2.76 Å
Ge ×1 at 0.2155 0.2658 0.7494; neighbours 9 Mg at 2.80–3.01 Å
Ge ×1 at 0.2120 0.9460 0.2061; neighbours 10 Mg at 2.75–3.16 Å
Volume 522.3 Å³ per formula unit, formation energy -33 kcal/mol

MgMnGe
Space group P4/nmm (No. 129), 6 atoms in the conventional cell, origin choice 2
Cell: a = 3.958 Å, c = 6.555 Å
Mg ×2 at 0.7500 0.7500 0.1616; neighbours 5 Ge at 2.73–2.86 Å, 4 Mn at 2.97 Å, 4 Mg at 3.51 Å
Mn ×2 at 0.7500 0.2500 0.5000; neighbours 4 Ge at 2.55 Å, 4 Mn at 2.80 Å, 4 Mg at 2.97 Å
Ge ×2 at 0.2500 0.2500 0.2546; neighbours 4 Mn at 2.55 Å, 5 Mg at 2.73–2.86 Å
Volume 51.3 Å³ per formula unit, formation energy -18 kcal/mol
Same arrangement of atoms: NaCuTe, KCaBi

MgMn2Ge4O12
Space group C2 (No. 5), 38 atoms in the conventional cell
Cell: a = 9.797 Å, b = 8.590 Å, c = 5.598 Å, β = 108.57 °
Mg ×2 at 0.5000 0.2217 0.5000; neighbours 6 O at 2.07–2.27 Å
Mn ×2 at 0.5000 0.4168 0.0000; neighbours 6 O at 1.90–2.26 Å
Mn ×2 at 0.5000 0.5878 0.5000; neighbours 6 O at 1.86–2.20 Å
Ge ×4 at 0.2954 0.0916 0.0102; neighbours 4 O at 1.73–1.78 Å
Ge ×4 at 0.6995 0.9074 0.4774; neighbours 4 O at 1.71–1.76 Å
O ×4 at 0.3664 0.0275 0.3292; neighbours 2 Ge at 1.76–1.78 Å, 1 Mg at 2.15 Å
O ×4 at 0.6262 0.9952 0.1859; neighbours 2 Ge at 1.73 Å
O ×4 at 0.3503 0.7180 0.5095; neighbours 1 Ge at 1.71 Å, 1 Mn at 1.86 Å
O ×4 at 0.6221 0.2713 0.9105; neighbours 1 Ge at 1.73 Å, 1 Mn at 1.90 Å, 1 Mg at 2.27 Å
O ×4 at 0.1099 0.0774 0.9095; neighbours 1 Ge at 1.73 Å, 2 Mn at 1.92–2.20 Å
O ×4 at 0.8885 0.9085 0.5802; neighbours 1 Ge at 1.76 Å, 2 Mn at 2.02–2.26 Å, 1 Mg at 2.07 Å
Volume 223.3 Å³ per formula unit, formation energy -914 kcal/mol